## Polymorphs of MgMo3WTe4Se2S2 (calculated, ±2 kcal/mol)

1) Cm, 284.9 Å³ per formula unit, energy above the lowest 0.0 kcal/mol
   Mg: 1 Se at 2.82 Å, 1 Te at 3.07 Å
   Te: 3 Mo at 2.68 Å, 0 to 1 Mg at 3.07 Å
   Mo: 0 to 6 Se at 2.54 Å, 0 to 6 Te at 2.68 Å, 0 to 6 Mo at 3.35 Å
   W: 6 S at 2.45 Å
   Se: 3 Mo at 2.54 Å, 0 to 1 Mg at 2.82 Å
   S: 3 W at 2.45 Å

2) P1, 394.7 Å³ per formula unit, energy above the lowest 12.7 kcal/mol
   Mg: 1 S at 2.64 Å, 1 Te at 3.10 Å
   Te: 0 to 3 Mo at 2.69 Å, 0 to 1 Mg at 3.10 Å, 0 to 3 W at 2.69 Å
   Mo: 0 to 6 Se at 2.54 Å, 0 to 6 S at 2.45 Å, 0 to 6 Te at 2.69 Å, 0 to 6 Mo at 3.36 Å
   W: 6 Te at 2.69 Å, 6 W at 3.36 Å
   Se: 3 Mo at 2.54 Å
   S: 3 Mo at 2.45 Å, 0 to 1 Mg at 2.64 Å

3) Cm, 386.4 Å³ per formula unit, energy above the lowest 6.1 kcal/mol
   Mg: 1 Se at 2.82 Å, 1 Te at 3.08 Å
   Te: 3 Mo at 2.68 Å, 0 to 1 Mg at 3.08 Å
   Mo: 0 to 6 Se at 2.53 Å, 0 to 6 Te at 2.68 Å, 0 to 6 Mo at 3.35 Å
   W: 6 S at 2.45 Å
   Se: 3 Mo at 2.53 Å, 0 to 1 Mg at 2.82 Å
   S: 3 W at 2.45 Å

4) P1, 391.5 Å³ per formula unit, energy above the lowest 7.6 kcal/mol
   Mg: 1 S at 2.63 Å, 1 Se at 2.89 Å
   Te: 3 Mo at 2.69 Å
   Mo: 0 to 6 Te at 2.69 Å, 0 to 6 Mo at 3.36 Å, 0 to 6 S at 2.45 Å
   W: 6 Se at 2.54 Å
   Se: 3 W at 2.54 Å, 0 to 1 Mg at 2.89 Å
   S: 3 Mo at 2.45 Å, 0 to 1 Mg at 2.63 Å

5) P1, 378.8 Å³ per formula unit, energy above the lowest 5.7 kcal/mol
   Mg: 1 S at 2.71 Å, 1 Te at 3.10 Å
   Te: 3 Mo at 2.69 Å, 0 to 1 Mg at 3.10 Å
   Mo: 0 to 6 Te at 2.69 Å, 0 to 6 Mo at 3.35 Å, 0 to 6 Se at 2.54 Å
   W: 6 S at 2.45 Å
   Se: 3 Mo at 2.54 Å
   S: 3 W at 2.45 Å, 0 to 1 Mg at 2.71 Å

6) P1, 385.7 Å³ per formula unit, energy above the lowest 15.9 kcal/mol
   Mg: 1 Se at 2.82 Å, 1 Te at 3.11 Å
   Te: 0 to 3 W at 2.69 Å, 0 to 3 Mo at 2.69 Å, 0 to 1 Mg at 3.11 Å
   Mo: 0 to 6 Se at 2.53 Å, 0 to 6 S at 2.45 Å, 0 to 6 Te at 2.69 Å, 0 to 6 Mo at 3.36 Å
   W: 6 Te at 2.69 Å, 6 W at 3.36 Å
   Se: 3 Mo at 2.53 Å, 0 to 1 Mg at 2.82 Å
   S: 3 Mo at 2.45 Å

* * *

## Polymorphs of MgMo6O16 (±7 meV/atom)

A) P1, 278.0 Å³ per formula unit, relative energy 0 meV/atom; a = 5.646 Å, b = 5.999 Å, c = 9.246 Å, α = 91.6 °, β = 90.4 °, γ = 117.3 °
   Mg: 6 O at 2.03–2.22 Å
   Mo: 6 O at 1.69–2.71 Å, 0 to 2 Mo at 2.55–2.87 Å
   O: 2 to 3 Mo at 1.69–2.71 Å, 0 to 1 Mg at 2.03–2.22 Å

B) P1, 286.9 Å³ per formula unit, relative energy 31 meV/atom; a = 5.626 Å, b = 5.996 Å, c = 9.555 Å, α = 92.2 °, β = 93.6 °, γ = 116.6 °
   Mg: 6 O at 2.04–2.24 Å
   Mo: 6 O at 1.69–2.59 Å, 0 to 1 Mo at 2.55–2.63 Å
   O: 2 to 3 Mo at 1.69–2.59 Å, 0 to 1 Mg at 2.04–2.24 Å

C) P1, 285.9 Å³ per formula unit, relative energy 33 meV/atom; a = 5.867 Å, b = 6.025 Å, c = 9.235 Å, α = 89.6 °, β = 89.6 °, γ = 61.2 °
   Mg: 6 O at 2.02–2.23 Å
   Mo: 6 O at 1.72–2.57 Å, 0 to 1 Mo at 2.64 Å
   O: 2 to 3 Mo at 1.72–2.57 Å, 0 to 1 Mg at 2.02–2.23 Å

D) P1, 282.5 Å³ per formula unit, relative energy 23 meV/atom; a = 5.705 Å, b = 5.827 Å, c = 9.599 Å, α = 80.9 °, β = 81.8 °, γ = 64.1 °
   Mg: 6 O at 2.01–2.27 Å
   Mo: 6 O at 1.69–2.67 Å, 0 to 2 Mo at 2.66–2.82 Å
   O: 2 to 3 Mo at 1.69–2.67 Å, 0 to 1 Mg at 2.01–2.27 Å

E) P1, 280.4 Å³ per formula unit, relative energy 81 meV/atom; a = 5.793 Å, b = 5.998 Å, c = 9.180 Å, α = 90.4 °, β = 90.6 °, γ = 118.5 °
   Mg: 6 O at 2.02–2.10 Å
   Mo: 6 O at 1.71–2.41 Å, 0 to 2 Mo at 2.62–2.86 Å
   O: 2 to 3 Mo at 1.71–2.41 Å, 0 to 1 Mg at 2.02–2.10 Å

* * *

## Polymorphs of MgMo6Se8 (±10 kJ/mol)

1) P-1, 303.2 Å³ per formula unit, relative energy 0.0 kJ/mol
   Mg: 5 Se at 2.56–2.77 Å
   Mo: 5 Se at 2.51–2.71 Å, 4 Mo at 2.64–2.75 Å
   Se: 3 to 4 Mo at 2.51–2.71 Å, 0 to 1 Mg at 2.56–2.77 Å
2) P1, 303.2 Å³ per formula unit, relative energy 0.8 kJ/mol
   Mg: 5 Se at 2.56–2.78 Å
   Mo: 5 Se at 2.50–2.73 Å, 4 Mo at 2.64–2.75 Å
   Se: 3 to 4 Mo at 2.50–2.73 Å, 0 to 1 Mg at 2.56–2.78 Å